## Crystal structure (computed, ±3 kJ/mol per atom)

AlF3
Space group Pm-3m (No. 221), 4 atoms in the conventional cell
Cell: a = 3.578 Å
Al ×1 at 0.5000 0.5000 0.5000; neighbours 6 F at 1.79 Å
F ×3 at 0.0000 0.5000 0.5000; neighbours 2 Al at 1.79 Å
Volume 45.8 Å³ per formula unit, formation energy -1512 kJ/mol
Same arrangement of atoms: UO3, FeF3, ScF3, Cu3N


## Crystal structure (±0.7 kcal/mol per atom)

### AlFe3F15
Space group P1 (No. 1), 19 atoms in the conventional cell
Cell: a = 5.306 Å, b = 5.481 Å, c = 9.713 Å, α = 78.79 °, β = 74.69 °, γ = 77.60 °
Al ×1 at 0.5031 0.3758 0.2304; neighbours 4 F at 1.67–1.69 Å
Fe ×1 at 0.9414 0.0948 0.9603; neighbours 6 F at 1.70–2.06 Å
Fe ×1 at 0.0560 0.9282 0.6677; neighbours 6 F at 1.70–2.06 Å
Fe ×1 at 0.0271 0.9344 0.3525; neighbours 7 F at 1.75–2.19 Å
F ×1 at 0.8092 0.1779 0.7985; neighbours 2 Fe at 1.83–2.06 Å
F ×1 at 0.8537 0.0823 0.5344; neighbours 2 Fe at 1.86–2.00 Å
F ×1 at 0.7641 0.2706 0.3045; neighbours 1 Al at 1.67 Å, 1 Fe at 2.11 Å
F ×1 at 0.1902 0.8553 0.8330; neighbours 2 Fe at 1.86–2.01 Å
F ×1 at 0.2120 0.7456 0.5068; neighbours 2 Fe at 1.92–2.00 Å
F ×1 at 0.0764 0.0123 0.1175; neighbours 2 Fe at 1.79–2.19 Å
F ×1 at 0.8519 0.7132 0.7427; neighbours 1 Fe at 1.70 Å
F ×1 at 0.7889 0.7548 0.3555; neighbours 1 Fe at 1.75 Å
F ×1 at 0.7365 0.8744 0.0318; neighbours 1 Fe at 1.72 Å
F ×1 at 0.1379 0.3199 0.8973; neighbours 1 Fe at 1.70 Å
F ×1 at 0.2714 0.1363 0.5963; neighbours 1 Fe at 1.71 Å
F ×1 at 0.2892 0.1693 0.2950; neighbours 1 Al at 1.69 Å, 1 Fe at 2.00 Å
F ×1 at 0.6339 0.3557 0.0539; neighbours 1 Al at 1.69 Å, 1 Fe at 2.06 Å
F ×1 at 0.5253 0.5360 0.6331
F ×1 at 0.3320 0.6628 0.2555; neighbours 1 Al at 1.67 Å, 1 Fe at 2.10 Å
Volume 263.3 Å³ per formula unit, formation energy -969 kcal/mol